CuPO5 polymorphs (computed, machine-learned potential, ±7 meV/atom)

1) P2_1, 86.4 Å³ per formula unit, energy above the lowest 0 meV/atom; a = 5.439 Å, b = 8.278 Å, c = 7.744 Å, β = 97.6 °
   Cu: 4 to 5 O at 1.86–2.46 Å
   P: 4 O at 1.48–1.74 Å
   O: 0 to 1 P at 1.48–1.74 Å, 0 to 2 Cu at 1.86–2.46 Å, 0 to 1 O at 1.31–1.33 Å

2) P2_1/c, 83.4 Å³ per formula unit, energy above the lowest 31 meV/atom; a = 7.546 Å, b = 5.481 Å, c = 8.218 Å, β = 100.9 °
   Cu: 4 O at 1.82–1.85 Å
   P: 4 O at 1.52–1.60 Å
   O: 0 to 1 P at 1.52–1.60 Å, 0 to 1 Cu at 1.82–1.85 Å, 0 to 1 O at 1.46 Å